Relaxed crystal structures (calculated, machine-learned potential, ±0.03 eV per atom)

### Zn2WTeO6
Space group P1 (No. 1), 10 atoms in the conventional cell
Cell: a = 5.167 Å, b = 5.370 Å, c = 5.758 Å, α = 74.08 °, β = 88.84 °, γ = 73.46 °
Zn ×1 at 0.6335 0.6149 0.9624; neighbours 5 O at 1.97–2.09 Å
Zn ×1 at 0.6791 0.0619 0.3882; neighbours 3 O at 1.93–2.08 Å
Te ×1 at 0.3031 0.4459 0.5228; neighbours 2 O at 1.91 Å
W ×1 at 0.9324 0.0243 0.9342; neighbours 6 O at 1.76–2.26 Å
O ×1 at 0.7496 0.8291 0.1743; neighbours 1 W at 1.90 Å, 2 Zn at 1.94–2.09 Å
O ×1 at 0.0469 0.2567 0.6577; neighbours 1 Te at 1.92 Å, 1 W at 1.93 Å
O ×1 at 0.2588 0.7963 0.0181; neighbours 1 W at 1.76 Å, 1 Zn at 1.97 Å
O ×1 at 0.8985 0.2571 0.1323; neighbours 1 W at 1.88 Å, 2 Zn at 2.01–2.08 Å
O ×1 at 0.7947 0.8681 0.7221; neighbours 1 W at 1.91 Å, 2 Zn at 1.93–2.01 Å
O ×1 at 0.5378 0.3527 0.8046; neighbours 1 Te at 1.91 Å, 1 Zn at 2.04 Å, 1 W at 2.26 Å
Volume 147.0 Å³ per formula unit, formation energy -16.15 eV per formula unit

---

### Y6TeO12
Space group R-3 (No. 148), 57 atoms in the conventional cell
Cell: a = 9.737 Å, c = 9.295 Å
Y ×18 at 0.9582 0.7466 0.3555; neighbours 7 O at 2.18–2.64 Å
Te ×3 at 0.6667 0.3333 0.3333; neighbours 6 O at 1.93 Å
O ×18 at 0.8519 0.4763 0.4442; neighbours 1 Te at 1.93 Å, 3 Y at 2.37–2.64 Å
O ×18 at 0.9681 0.7755 0.5987; neighbours 4 Y at 2.18–2.27 Å
Volume 254.4 Å³ per formula unit, formation energy -66.78 eV per formula unit

---

### Y2TeO6
Space group P2_12_12_1 (No. 19), 36 atoms in the conventional cell
Cell: a = 5.238 Å, b = 9.020 Å, c = 9.891 Å
Y ×4 at 0.9624 0.2824 0.3648; neighbours 7 O at 2.25–2.47 Å
Y ×4 at 0.5211 0.6034 0.4620; neighbours 8 O at 2.22–3.11 Å
Te ×4 at 0.4608 0.4948 0.1478; neighbours 6 O at 1.88–1.95 Å
O ×4 at 0.7570 0.9142 0.9943; neighbours 1 Te at 1.95 Å, 3 Y at 2.29–2.47 Å
O ×4 at 0.7320 0.6132 0.0699; neighbours 1 Te at 1.94 Å, 3 Y at 2.30–2.57 Å
O ×4 at 0.8176 0.8597 0.3219; neighbours 1 Te at 1.92 Å, 3 Y at 2.29–3.11 Å
O ×4 at 0.6672 0.4478 0.2977; neighbours 1 Te at 1.88 Å, 2 Y at 2.25–2.28 Å
O ×4 at 0.6875 0.1399 0.2385; neighbours 1 Te at 1.89 Å, 2 Y at 2.29 Å
O ×4 at 0.5833 0.3455 0.0282; neighbours 1 Te at 1.90 Å, 2 Y at 2.22–2.25 Å
Volume 116.8 Å³ per formula unit, formation energy -26.07 eV per formula unit